# Crystal structures (calculated, from a machine-learned potential, ±0.9 kcal/mol per atom)

### TbAsSe
Space group Pnma (No. 62), 12 atoms in the conventional cell
Cell: a = 17.271 Å, b = 3.887 Å, c = 3.926 Å
Tb ×4; neighbours 5 Se at 2.88–3.00 Å, 4 As at 3.04–3.13 Å
As ×4; neighbours 2 As at 2.57 Å, 4 Tb at 3.04–3.13 Å
Se ×4; neighbours 5 Tb at 2.88–3.00 Å
Volume 65.9 Å³ per formula unit, formation energy −116 kcal/mol

### Th2AsSe2
Space group Amm2 (No. 38), 10 atoms in the conventional cell
Cell: a = 3.920 Å, b = 3.849 Å, c = 16.645 Å
Th ×2; neighbours 5 Se at 3.09–3.39 Å, 4 As at 3.20 Å
Th ×2; neighbours 2 As at 2.94 Å, 5 Se at 2.95–3.05 Å
As ×2; neighbours 6 Th at 2.94–3.20 Å
Se ×2; neighbours 5 Th at 2.95–3.39 Å
Se ×2; neighbours 5 Th at 3.05–3.09 Å
Volume 125.6 Å³ per formula unit, formation energy −195 kcal/mol